Relaxed crystal structures (computed, machine-learned potential, ±0.05 eV/atom)

KHgAs
Space group P6_3/mmc (No. 194), 6 atoms in the conventional cell
Cell: a = 4.506 Å, c = 9.799 Å
K ×2 at 0.0000 0.0000 0.5000; neighbours 6 As at 3.57 Å, 6 Hg at 3.57 Å, 8 K at 4.51–4.90 Å
Hg ×2 at 0.6667 0.3333 0.2500; neighbours 3 As at 2.60 Å, 6 K at 3.57 Å
As ×2 at 0.6667 0.3333 0.7500; neighbours 3 Hg at 2.60 Å, 6 K at 3.57 Å
Volume 86.2 Å³ per formula unit, formation energy -0.413 eV/atom

Li2HgAs
Space group C2/m (No. 12), 8 atoms in the conventional cell
Cell: a = 7.507 Å, b = 4.480 Å, c = 5.526 Å, β = 117.33 °
Li ×4 at 0.1307 0.5000 0.4007; neighbours 3 As at 2.57–2.60 Å, 3 Li at 2.65–2.76 Å, 3 Hg at 2.98–3.20 Å
Hg ×2 at 0.5000 0.5000 0.0000; neighbours 2 As at 2.76 Å, 6 Li at 2.98–3.20 Å
As ×2 at 0.5000 0.5000 0.5000; neighbours 6 Li at 2.57–2.60 Å, 2 Hg at 2.76 Å
Volume 82.5 Å³ per formula unit, formation energy -0.415 eV/atom

HgAs2O6
Space group P-31m (No. 162), 9 atoms in the conventional cell
Cell: a = 4.836 Å, c = 4.965 Å
Hg ×1 at 0.0000 0.0000 0.0000; neighbours 6 O at 2.35 Å
As ×2 at 0.6667 0.3333 0.5000; neighbours 6 O at 1.82 Å, 3 As at 2.79 Å
O ×6 at 0.3786 0.3786 0.7045; neighbours 2 As at 1.82 Å, 1 Hg at 2.35 Å
Volume 100.5 Å³ per formula unit, formation energy -1.282 eV/atom


K2HgAsX6 in Fm-3m (No. 225): X = Cl, Br and I (±0.7 kcal/mol per atom)

compound   a (Å)   formation energy (kcal/mol)
K2HgAsCl6  10.389  -281
K2HgAsBr6  10.893  -223
K2HgAsI6   11.641  -164


Crystal structures of Hg2AsF6 (±1.4 kcal/mol)

1) I4_1/amd, 151.8 Å³ per formula unit, relative energy 1.5 kcal/mol; a = 5.386 Å, c = 20.928 Å
   Hg: 2 Hg at 2.69 Å
   As: 6 F at 1.72 Å
   F: 1 As at 1.72 Å

2) P2_1/c, 148.8 Å³ per formula unit, relative energy 0.0 kcal/mol; a = 5.386 Å, b = 11.174 Å, c = 9.892 Å, β = 90.6 °
   Hg: 1 to 2 Hg at 2.60–2.65 Å, 0 to 1 F at 2.65 Å
   As: 6 F at 1.72–1.74 Å
   F: 1 As at 1.72–1.74 Å, 0 to 1 Hg at 2.65 Å


Crystal structures of Hg15As8Cl12 (±5 kcal/mol)

a) P2_1/c, 893.7 Å³ per formula unit, relative energy 0.0 kcal/mol; a = 12.135 Å, b = 12.135 Å, c = 12.138 Å, β = 90.0 °
   Hg: 0 to 6 Cl at 2.60–3.23 Å, 0 to 2 As at 2.49 Å
   As: 1 As at 2.39 Å, 3 Hg at 2.49 Å
   Cl: 3 to 4 Hg at 2.60–3.23 Å

b) Pna2_1, 893.5 Å³ per formula unit, relative energy 0.0 kcal/mol; a = 12.135 Å, b = 24.275 Å, c = 12.133 Å
   Hg: 0 to 6 Cl at 2.62–3.24 Å, 0 to 2 As at 2.49 Å
   As: 1 As at 2.39 Å, 3 Hg at 2.49 Å
   Cl: 4 Hg at 2.62–3.24 Å


Crystal structures of Na2AuHg (±7 meV/atom)

A) Fm-3m, 87.9 Å³ per formula unit, energy above the lowest 0 meV/atom
   Na: 4 Hg at 3.06 Å, 4 Au at 3.06 Å, 6 Na at 3.53 Å
   Hg: 8 Na at 3.06 Å
   Au: 8 Na at 3.06 Å
B) Fmmm, 87.9 Å³ per formula unit, energy above the lowest 0 meV/atom
   Na: 4 Au at 3.06 Å, 4 Hg at 3.06 Å, 6 Na at 3.49–3.58 Å
   Hg: 8 Na at 3.06 Å
   Au: 8 Na at 3.06 Å


Relaxed crystal structures (±0.05 eV per atom)

NaAuHg2
Space group Fmmm (No. 69), 16 atoms in the conventional cell
Cell: a = 6.778 Å, b = 6.814 Å, c = 6.855 Å
Na ×4 at 0.0000 0.0000 0.0000; neighbours 8 Hg at 2.95 Å, 6 Au at 3.39–3.43 Å
Hg ×8 at 0.7500 0.7500 0.2500; neighbours 4 Na at 2.95 Å, 4 Au at 2.95 Å
Au ×4 at 0.5000 0.0000 0.0000; neighbours 8 Hg at 2.95 Å, 6 Na at 3.39–3.43 Å
Volume 79.2 Å³ per formula unit, formation energy -0.72 eV per formula unit

---

Tl2Ba2Ca3Sn4O12
Space group Cm (No. 8), 46 atoms in the conventional cell
Cell: a = 47.376 Å, b = 4.076 Å, c = 3.850 Å, β = 90.16 °
Ba ×2 at 0.3209 0.5000 0.9878; neighbours 6 O at 2.52–2.92 Å
Ba ×2 at 0.1835 0.0000 0.0121; neighbours 6 O at 2.49–2.99 Å
Ca ×2 at 0.4223 0.5000 0.9947; neighbours 8 O at 2.44–2.51 Å
Ca ×2 at 0.0831 0.0000 0.0001; neighbours 6 O at 2.33–3.05 Å
Ca ×2 at 0.0031 0.0000 0.9977; neighbours 6 O at 2.38–2.98 Å
Tl ×2 at 0.2679 0.0000 0.2457; neighbours 3 O at 2.43 Å
Tl ×2 at 0.2358 0.5000 0.7760; neighbours 3 O at 2.35–2.46 Å
Sn ×2 at 0.4688 0.0000 0.4965; neighbours 4 O at 2.11–2.14 Å
Sn ×2 at 0.1224 0.5000 0.5018; neighbours 5 O at 1.92–2.11 Å
Sn ×2 at 0.3777 0.0000 0.4929; neighbours 5 O at 1.94–2.11 Å
Sn ×2 at 0.0466 0.5000 0.4992; neighbours 4 O at 2.10–2.13 Å
O ×2 at 0.1109 0.0000 0.5010; neighbours 2 Sn at 2.11 Å, 2 Ca at 2.33 Å
O ×2 at 0.4550 0.5000 0.4960; neighbours 2 Sn at 2.14 Å, 4 Ca at 2.47–2.98 Å
O ×2 at 0.2815 0.5000 0.5450; neighbours 3 Tl at 2.35–2.43 Å, 2 Ba at 2.52–2.85 Å
O ×2 at 0.0291 0.5000 0.9986; neighbours 2 Sn at 2.10 Å, 2 Ca at 2.38 Å
O ×2 at 0.2200 0.0000 0.4764; neighbours 3 Tl at 2.44–2.46 Å, 2 Ba at 2.49–2.70 Å
O ×2 at 0.3914 0.0000 0.9936; neighbours 2 Sn at 2.03 Å, 2 Ca at 2.51 Å
O ×2 at 0.3890 0.5000 0.4937; neighbours 2 Sn at 2.11 Å, 2 Ca at 2.49 Å
O ×2 at 0.1629 0.5000 0.5024; neighbours 1 Sn at 1.92 Å, 4 Ba at 2.95–2.99 Å
O ×2 at 0.1078 0.5000 0.0011; neighbours 2 Sn at 2.04 Å, 2 Ca at 2.35 Å
O ×2 at 0.4507 0.0000 0.9959; neighbours 2 Sn at 2.11 Å, 2 Ca at 2.44 Å
O ×2 at 0.0332 0.0000 0.4988; neighbours 2 Sn at 2.13 Å, 4 Ca at 2.40–3.05 Å
O ×2 at 0.3368 0.0000 0.4929; neighbours 1 Sn at 1.94 Å, 4 Ba at 2.89–2.92 Å
Volume 371.8 Å³ per formula unit, formation energy -47.86 eV per formula unit

---

Li8MnFe7P12O48
Space group P1 (No. 1), 76 atoms in the conventional cell
Cell: a = 8.370 Å, b = 8.572 Å, c = 11.753 Å, α = 89.82 °, β = 89.64 °, γ = 89.91 °
Li: neighbours 4 O at 1.84–2.06 Å
Mn: neighbours 6 O at 1.83–1.92 Å
Fe: neighbours 6 O at 1.78–2.17 Å
P: neighbours 4 O at 1.50–1.60 Å
O: neighbours 1 P at 1.50–1.60 Å, 0 to 1 Fe at 1.78–2.17 Å, 0 to 1 Li at 1.84–2.06 Å, 0 to 1 Mn at 1.83–1.92 Å
Volume 843.2 Å³ per formula unit, formation energy -172.71 eV per formula unit

---

Li3FeP2O9
Space group P1 (No. 1), 30 atoms in the conventional cell
Cell: a = 6.712 Å, b = 6.882 Å, c = 7.737 Å, α = 89.71 °, β = 64.67 °, γ = 87.67 °
Li ×1 at 0.4157 0.6786 0.2533; neighbours 3 O at 1.84–2.08 Å
Li ×1 at 0.7570 0.0035 0.9997; neighbours 6 O at 1.98–2.27 Å
Li ×1 at 0.1431 0.7577 0.8178; neighbours 4 O at 1.85–2.27 Å
Li ×1 at 0.9355 0.2345 0.1834; neighbours 4 O at 1.84–2.24 Å
Li ×1 at 0.0006 0.5035 0.4944; neighbours 6 O at 2.02–2.37 Å
Li ×1 at 0.5810 0.3205 0.7470; neighbours 3 O at 1.86–2.12 Å
Fe ×1 at 0.4817 0.9908 0.5071; neighbours 6 O at 1.71–1.91 Å
Fe ×1 at 0.9874 0.0091 0.4938; neighbours 6 O at 1.72–1.91 Å
P ×1 at 0.6200 0.7627 0.7938; neighbours 4 O at 1.49–1.59 Å
P ×1 at 0.8739 0.7086 0.2541; neighbours 4 O at 1.49–1.60 Å
P ×1 at 0.3838 0.2367 0.2059; neighbours 4 O at 1.49–1.59 Å
P ×1 at 0.1092 0.2926 0.7465; neighbours 4 O at 1.49–1.59 Å
O ×1 at 0.4456 0.8740 0.7378; neighbours 1 P at 1.58 Å, 1 Fe at 1.88 Å, 1 Li at 2.05 Å
O ×1 at 0.1708 0.1141 0.2593; neighbours 1 P at 1.59 Å, 1 Fe at 1.86 Å, 1 Li at 2.05 Å
O ×1 at 0.0027 0.7746 0.3753; neighbours 1 P at 1.60 Å, 1 Fe at 1.84 Å, 1 Li at 2.08 Å
O ×1 at 0.9990 0.1868 0.9296; neighbours 1 P at 1.49 Å, 2 Li at 1.85–1.98 Å
O ×1 at 0.9486 0.8166 0.0712; neighbours 1 P at 1.49 Å, 2 Li at 1.87–2.02 Å
O ×1 at 0.5078 0.2330 0.9934; neighbours 1 P at 1.49 Å, 2 Li at 1.86–2.27 Å
O ×1 at 0.2338 0.9073 0.5328; neighbours 2 Fe at 1.71–1.91 Å, 1 Li at 2.27 Å
O ×1 at 0.6208 0.7619 0.3762; neighbours 1 P at 1.58 Å, 1 Fe at 1.86 Å, 1 Li at 2.08 Å
O ×1 at 0.3617 0.2211 0.6383; neighbours 1 P at 1.59 Å, 1 Fe at 1.85 Å, 1 Li at 2.12 Å
O ×1 at 0.7580 0.0931 0.4671; neighbours 2 Fe at 1.72–1.91 Å, 1 Li at 2.24 Å
O ×1 at 0.5415 0.1096 0.2728; neighbours 1 P at 1.59 Å, 1 Fe at 1.87 Å, 1 Li at 2.10 Å
O ×1 at 0.1111 0.5088 0.7474; neighbours 1 P at 1.49 Å, 2 Li at 1.85–2.37 Å
O ×1 at 0.3183 0.4291 0.3073; neighbours 1 P at 1.49 Å, 2 Li at 1.84–2.04 Å
O ×1 at 0.5298 0.7677 0.0065; neighbours 1 P at 1.49 Å, 2 Li at 1.84–2.26 Å
O ×1 at 0.9038 0.4928 0.2527; neighbours 1 P at 1.49 Å, 2 Li at 1.84–2.23 Å
O ×1 at 0.8249 0.8996 0.7302; neighbours 1 P at 1.59 Å, 1 Fe at 1.86 Å, 1 Li at 2.06 Å
O ×1 at 0.6889 0.5706 0.6921; neighbours 1 P at 1.49 Å, 2 Li at 1.87–2.03 Å
O ×1 at 0.9929 0.2402 0.6132; neighbours 1 P at 1.59 Å, 1 Fe at 1.85 Å, 1 Li at 2.02 Å
Volume 161.4 Å³ per formula unit, formation energy -32.61 eV per formula unit


Relaxed crystal structures (±1.2 kcal/mol per atom)

Mg4AuHg
Space group Pmc2_1 (No. 26), 12 atoms in the conventional cell
Cell: a = 4.498 Å, b = 8.600 Å, c = 6.086 Å
Mg ×2 at 0.5000 0.4436 0.0518; neighbours 4 Hg at 2.87–3.07 Å, 1 Au at 2.90 Å, 8 Mg at 3.05–3.45 Å
Mg ×2 at 0.0000 0.0471 0.9591; neighbours 4 Au at 2.86–3.07 Å, 1 Hg at 3.02 Å, 8 Mg at 3.09–3.26 Å
Mg ×2 at 0.5000 0.1847 0.6667; neighbours 3 Au at 2.72–3.43 Å, 2 Hg at 2.85 Å, 8 Mg at 3.10–3.27 Å
Mg ×2 at 0.0000 0.2988 0.3224; neighbours 2 Au at 2.75 Å, 3 Hg at 2.83–3.39 Å, 8 Mg at 3.05–3.45 Å
Hg ×2 at 0.0000 0.3732 0.7760; neighbours 10 Mg at 2.83–3.39 Å
Au ×2 at 0.5000 0.1289 0.2240; neighbours 10 Mg at 2.72–3.43 Å
Volume 117.7 Å³ per formula unit, formation energy -50 kcal/mol

Mg2AuHg
Space group P4/mmm (No. 123), 4 atoms in the conventional cell
Cell: a = 4.680 Å, c = 3.347 Å
Mg ×2 at 0.5000 0.0000 0.0000; neighbours 4 Hg at 2.88 Å, 4 Au at 2.88 Å, 6 Mg at 3.31–3.35 Å
Hg ×1 at 0.5000 0.5000 0.5000; neighbours 8 Mg at 2.88 Å, 4 Au at 3.31 Å
Au ×1 at 0.0000 0.0000 0.5000; neighbours 8 Mg at 2.88 Å, 4 Hg at 3.31 Å, 2 Au at 3.35 Å
Volume 73.3 Å³ per formula unit, formation energy -37 kcal/mol
Same arrangement of atoms: Rh2CdAl, Hf2MnZn, Sc2CoNi


Crystal structures of Mg2AuHg (±7 meV/atom)

A) Fm-3m, 73.3 Å³ per formula unit, relative energy 0 meV/atom; a = 6.645 Å
   Mg (0.750, 0.250, 0.250): 4 Hg at 2.88 Å, 4 Au at 2.88 Å, 6 Mg at 3.32 Å
   Hg (0.000, 0.000, 0.500): 8 Mg at 2.88 Å, 6 Au at 3.32 Å
   Au (0.500, 0.000, 0.500): 8 Mg at 2.88 Å, 6 Hg at 3.32 Å

B) P4/mmm, 73.3 Å³ per formula unit, relative energy 3 meV/atom; a = 4.680 Å, c = 3.347 Å
   Mg (0.500, 0.000, 0.000): 4 Hg at 2.88 Å, 4 Au at 2.88 Å, 6 Mg at 3.31–3.35 Å
   Hg (0.500, 0.500, 0.500): 8 Mg at 2.88 Å, 4 Au at 3.31 Å
   Au (0.000, 0.000, 0.500): 8 Mg at 2.88 Å, 4 Hg at 3.31 Å, 2 Au at 3.35 Å


Relaxed crystal structure (±0.05 eV per atom)

La2AuHg
Space group Amm2 (No. 38), 8 atoms in the conventional cell
Cell: a = 4.851 Å, b = 3.948 Å, c = 11.784 Å
La ×2; neighbours 4 Hg at 3.20 Å, 3 Au at 3.28 Å, 10 La at 3.95–4.85 Å
La ×2; neighbours 4 Au at 3.20 Å, 3 Hg at 3.26–3.29 Å, 10 La at 3.95–4.85 Å
Hg ×2; neighbours 2 Au at 3.09 Å, 7 La at 3.20–3.29 Å
Au ×2; neighbours 2 Hg at 3.09 Å, 7 La at 3.20–3.28 Å
Volume 112.8 Å³ per formula unit, formation energy -2.59 eV per formula unit


Crystal structures of Mn4AuHg3 (±5 kJ/mol)

a) P4/mmm, 140.4 Å³ per formula unit, relative energy 0.0 kJ/mol
   Mn: 4 Au at 2.76 Å, 4 Hg at 2.87 Å, 6 Mn at 3.05–3.39 Å
   Mn: 8 Hg at 2.86 Å, 6 Mn at 3.26–3.39 Å
   Hg: 8 Mn at 2.86 Å, 1 Au at 3.23 Å, 4 Hg at 3.26 Å
   Hg: 8 Mn at 2.86 Å, 4 Hg at 3.26 Å
   Au: 8 Mn at 2.76 Å, 2 Hg at 3.23 Å, 4 Au at 3.26 Å

b) Pmm2, 140.2 Å³ per formula unit, relative energy 2.4 kJ/mol
   Mn: 2 Au at 2.78 Å, 6 Hg at 2.83–2.91 Å, 6 Mn at 3.16–3.47 Å
   Mn: 2 Au at 2.78 Å, 6 Hg at 2.85–2.94 Å, 6 Mn at 3.07–3.63 Å
   Mn: 4 Hg at 2.83–2.86 Å, 4 Au at 2.84 Å, 6 Mn at 3.07–3.47 Å
   Mn: 8 Hg at 2.84–2.86 Å, 6 Mn at 3.16–3.63 Å
   Hg: 8 Mn at 2.84–2.94 Å, 4 Hg at 3.12–3.17 Å
   Hg: 8 Mn at 2.83–2.84 Å, 2 Au at 3.11 Å, 2 Hg at 3.17 Å
   Hg: 8 Mn at 2.85 Å, 4 Hg at 3.12–3.17 Å
   Au: 8 Mn at 2.78–2.84 Å, 2 Hg at 3.11 Å, 2 Au at 3.17 Å